Crystal structures (computed, machine-learned potential, ±0.03 eV per atom)

### Bi2Te3
Space group C2 (No. 5), 10 atoms in the conventional cell
Cell: a = 8.208 Å, b = 4.378 Å, c = 9.972 Å, β = 107.23 °
Bi ×4 at 0.7896 0.5226 0.4059; neighbours 3 Te at 2.95–3.55 Å, 3 Bi at 3.08–3.41 Å
Te ×4 at 0.5518 0.5077 0.8007; neighbours 2 Te at 2.87–3.28 Å, 3 Bi at 2.95–3.55 Å
Te ×2 at 0.5000 0.9422 0.0000; neighbours 4 Te at 2.87–3.28 Å
Volume 171.1 Å³ per formula unit, formation energy -0.03 eV per formula unit

---

### BiTe3
Space group C2/m (No. 12), 8 atoms in the conventional cell
Cell: a = 7.438 Å, b = 4.419 Å, c = 8.460 Å, β = 110.70 °
Bi ×2 at 0.0000 0.0000 0.0000; neighbours 6 Te at 3.15–3.17 Å
Te ×2 at 0.5000 0.5000 0.5000; neighbours 4 Te at 3.03 Å
Te ×4 at 0.0624 0.5000 0.7597; neighbours 2 Te at 3.03 Å, 3 Bi at 3.15–3.17 Å
Volume 130.1 Å³ per formula unit, formation energy 0.02 eV per formula unit

---

### BiTe
Space group R-3m (No. 166), 6 atoms in the conventional cell
Cell: a = 4.670 Å, c = 10.429 Å
Bi ×3 at 0.6667 0.3333 0.8333; neighbours 6 Te at 3.21 Å
Te ×3 at 0.3333 0.6667 0.6667; neighbours 6 Bi at 3.21 Å
Volume 65.7 Å³ per formula unit, formation energy -0.18 eV per formula unit